## Relaxed crystal structures (computed, from a machine-learned potential, ±0.05 eV per atom)

CuPbBi3S6
Space group Pmn2_1 (No. 31), 22 atoms in the conventional cell
Cell: a = 3.996 Å, b = 11.397 Å, c = 11.201 Å
Cu ×2 at 0.5000 0.4882 0.7910; neighbours 4 S at 2.30–2.38 Å
Bi ×2 at 0.5000 0.2585 0.3211; neighbours 7 S at 2.69–3.33 Å
Bi ×2 at 0.5000 0.7784 0.1801; neighbours 6 S at 2.62–3.13 Å
Bi ×2 at 0.5000 0.0888 0.9785; neighbours 7 S at 2.68–3.24 Å
Pb ×2 at 0.5000 0.5882 0.5173; neighbours 7 S at 2.71–3.35 Å
S ×2 at 0.5000 0.2939 0.8622; neighbours 1 Cu at 2.35 Å, 3 Bi at 2.68–2.97 Å, 2 Pb at 2.97 Å
S ×2 at 0.5000 0.8004 0.6270; neighbours 1 Pb at 2.71 Å, 4 Bi at 2.89–3.03 Å
S ×2 at 0.5000 0.1223 0.5545; neighbours 5 Bi at 2.69–3.24 Å
S ×2 at 0.5000 0.6354 0.9411; neighbours 1 Cu at 2.38 Å, 3 Bi at 2.69–3.13 Å, 2 Pb at 3.35 Å
S ×2 at 0.5000 0.4653 0.2018; neighbours 2 Cu at 2.30 Å, 1 Bi at 2.71 Å, 2 Pb at 2.94 Å
S ×2 at 0.5000 0.9664 0.3140; neighbours 4 Bi at 2.62–3.33 Å
Volume 255.0 Å³ per formula unit, formation energy -3.56 eV per formula unit

---

LiNd9Mo16O35
Space group C2/m (No. 12), 122 atoms in the conventional cell
Cell: a = 18.026 Å, b = 8.533 Å, c = 9.720 Å, β = 101.71 °
Li ×2 at 0.5000 0.5000 0.0000; neighbours 6 O at 1.86–2.37 Å
Nd ×8 at 0.8458 0.7734 0.7982; neighbours 9 O at 2.32–2.84 Å
Nd ×4 at 0.7977 0.5000 0.4634; neighbours 11 O at 2.33–3.32 Å
Nd ×4 at 0.6914 0.0000 0.9313; neighbours 10 O at 2.30–2.93 Å
Nd ×2 at 0.5000 0.0000 0.0000; neighbours 8 O at 2.23–3.30 Å
Mo ×8 at 0.8996 0.8398 0.1690; neighbours 5 O at 2.03–2.10 Å, 5 Mo at 2.65–2.76 Å
Mo ×4 at 0.7888 0.0000 0.2540; neighbours 5 O at 1.97–2.03 Å, 4 Mo at 2.68 Å
Mo ×8 at 0.8877 0.8412 0.4466; neighbours 4 O at 2.03–2.08 Å, 7 Mo at 2.68–2.87 Å
Mo ×4 at 0.9905 0.0000 0.6447; neighbours 3 O at 2.08 Å, 8 Mo at 2.70–2.87 Å
Mo ×8 at 0.5005 0.8158 0.6427; neighbours 5 O at 2.01–2.09 Å, 5 Mo at 2.65–2.83 Å
O ×2 at 0.0000 0.5000 0.5000; neighbours 4 Mo at 2.09 Å
O ×8 at 0.8838 0.6746 0.5947; neighbours 2 Mo at 2.03–2.06 Å, 2 Nd at 2.34–2.38 Å
O ×4 at 0.8981 0.0000 0.0103; neighbours 1 Li at 1.86 Å, 2 Mo at 2.06 Å, 2 Nd at 2.84 Å
O ×4 at 0.9942 0.5000 0.7683; neighbours 2 Mo at 2.01 Å, 1 Nd at 2.23 Å
O ×8 at 0.8826 0.6599 0.3059; neighbours 3 Mo at 2.05–2.09 Å, 2 Nd at 2.74–2.78 Å
O ×8 at 0.7701 0.8345 0.3915; neighbours 2 Mo at 2.02–2.08 Å, 3 Nd at 2.49–2.96 Å
O ×8 at 0.6008 0.1749 0.9818; neighbours 1 Mo at 2.03 Å, 3 Nd at 2.32–2.39 Å
O ×4 at 0.6744 0.0000 0.1881; neighbours 1 Mo at 2.03 Å, 5 Nd at 2.37–3.32 Å
O ×8 at 0.7828 0.8335 0.1115; neighbours 2 Mo at 1.97–2.07 Å, 3 Nd at 2.57–2.93 Å
O ×4 at 0.7682 0.0000 0.7686; neighbours 4 Nd at 2.30–2.37 Å
O ×4 at 0.8729 0.0000 0.6016; neighbours 3 Mo at 2.08 Å, 3 Nd at 2.83–3.01 Å
O ×8 at 0.5185 0.3362 0.2005; neighbours 3 Mo at 2.08–2.10 Å, 1 Li at 2.37 Å, 1 Nd at 2.50 Å
Volume 732.0 Å³ per formula unit, formation energy -158.13 eV per formula unit

---

SrMg6Mn
Space group Pm (No. 6), 8 atoms in the conventional cell
Cell: a = 5.529 Å, b = 5.046 Å, c = 7.267 Å, β = 90.71 °
Sr ×1 at 0.3123 0.0000 0.5121; neighbours 2 Mn at 3.39–3.46 Å, 12 Mg at 3.40–3.95 Å
Mg ×1 at 0.3201 0.0000 0.9966; neighbours 8 Mg at 3.07–3.20 Å, 2 Mn at 3.10–3.19 Å, 2 Sr at 3.52–3.75 Å
Mg ×1 at 0.8181 0.0000 0.2101; neighbours 1 Mn at 3.05 Å, 8 Mg at 3.14–3.32 Å, 2 Sr at 3.48–3.58 Å
Mg ×1 at 0.1419 0.5000 0.7964; neighbours 6 Mg at 2.97–3.07 Å, 2 Mn at 3.07 Å, 2 Sr at 3.40 Å
Mg ×1 at 0.6472 0.5000 0.9753; neighbours 2 Mn at 3.03 Å, 9 Mg at 3.04–3.49 Å
Mg ×1 at 0.7616 0.5000 0.5035; neighbours 5 Mg at 2.97–3.49 Å, 2 Mn at 3.29 Å, 4 Sr at 3.54–3.95 Å
Mg ×1 at 0.1733 0.5000 0.2155; neighbours 8 Mg at 3.05–3.37 Å, 2 Sr at 3.40 Å
Mn ×1 at 0.8255 0.0000 0.7905; neighbours 9 Mg at 3.03–3.29 Å, 2 Sr at 3.39–3.46 Å
Volume 202.7 Å³ per formula unit, formation energy 0.72 eV per formula unit

---

Mn31Si11P
Space group P3 (No. 143), 43 atoms in the conventional cell
Cell: a = 6.890 Å, c = 12.484 Å
Mn ×1 at 0.0000 0.0000 0.8799; neighbours 10 Mn at 2.31–3.24 Å, 4 Si at 2.45–2.71 Å
Mn ×1 at 0.0000 0.0000 0.0650; neighbours 10 Mn at 2.31–3.15 Å, 4 Si at 2.39–2.47 Å
Mn ×3 at 0.3331 0.9785 0.7028; neighbours 3 Si at 2.38–2.46 Å, 1 P at 2.39 Å, 12 Mn at 2.55–3.72 Å
Mn ×3 at 0.6822 0.6606 0.3156; neighbours 4 Si at 2.36–2.51 Å, 9 Mn at 2.48–2.94 Å
Mn ×3 at 0.3294 0.9386 0.9129; neighbours 4 Si at 2.45–2.81 Å, 11 Mn at 2.54–3.27 Å
Mn ×3 at 0.6626 0.6313 0.1149; neighbours 10 Mn at 2.46–3.58 Å, 6 Si at 2.53–3.06 Å
Mn ×3 at 0.6951 0.0317 0.8008; neighbours 1 P at 2.40 Å, 10 Mn at 2.43–3.69 Å, 3 Si at 2.50–2.66 Å
Mn ×3 at 0.3128 0.3339 0.1947; neighbours 4 Si at 2.39–2.52 Å, 9 Mn at 2.46–2.84 Å
Mn ×1 at 0.0000 0.0000 0.4657; neighbours 5 Si at 2.41–2.72 Å, 9 Mn at 2.54–2.94 Å
Mn ×1 at 0.6667 0.3333 0.9166; neighbours 1 P at 2.45 Å, 3 Si at 2.46 Å, 12 Mn at 2.55–3.57 Å
Mn ×1 at 0.3333 0.6667 0.0650; neighbours 9 Mn at 2.48–2.75 Å, 4 Si at 2.49–2.55 Å
Mn ×1 at 0.6667 0.3333 0.4459; neighbours 4 Si at 2.45–2.51 Å, 9 Mn at 2.52–2.82 Å
Mn ×1 at 0.3333 0.6667 0.5840; neighbours 4 Si at 2.41–2.50 Å, 12 Mn at 2.53–3.69 Å
Mn ×3 at 0.6909 0.0404 0.5960; neighbours 4 Si at 2.45–2.71 Å, 10 Mn at 2.53–3.65 Å, 1 P at 2.62 Å
Mn ×3 at 0.3281 0.3616 0.3946; neighbours 10 Mn at 2.48–3.61 Å, 6 Si at 2.54–3.07 Å
Si ×3 at 0.3359 0.9876 0.5057; neighbours 11 Mn at 2.38–2.95 Å
Si ×1 at 0.6667 0.3333 0.2451; neighbours 13 Mn at 2.37–3.07 Å
Si ×1 at 0.3333 0.6667 0.7839; neighbours 10 Mn at 2.38–2.51 Å
Si ×3 at 0.6838 0.0190 0.0008; neighbours 12 Mn at 2.39–2.97 Å
Si ×1 at 0.0000 0.0000 0.6838; neighbours 11 Mn at 2.38–2.72 Å
Si ×1 at 0.0000 0.0000 0.2630; neighbours 14 Mn at 2.36–3.06 Å
Si ×1 at 0.3333 0.6667 0.2648; neighbours 13 Mn at 2.39–3.04 Å
P ×1 at 0.6667 0.3333 0.7204; neighbours 10 Mn at 2.39–2.62 Å
Volume 513.3 Å³ per formula unit, formation energy -9.49 eV per formula unit